MgA4X, space group F-43m: lattice parameter a in Å (computed, from a machine-learned potential, ±0.7%)

A \ X  Co     Rh     Ir
La     14.24  14.33  14.36
Pr     13.88  14.01  14.05
Nd     13.81  13.94  13.98
Sm            13.83  13.87
Tb     13.55  13.67  13.70
Dy     13.47  13.60  13.63
Ho     13.42  13.55
Er     13.38  13.50
Tm     13.35  13.47